Relaxed crystal structures (calculated, machine-learned potential, ±0.05 eV/atom)

Ba2Co3Nd2FeO12
Space group Amm2 (No. 38), 40 atoms in the conventional cell
Cell: a = 3.861 Å, b = 7.715 Å, c = 15.212 Å
Ba ×4; neighbours 12 O at 2.73–2.86 Å
Nd ×4; neighbours 12 O at 2.53–2.75 Å
Fe ×2; neighbours 6 O at 1.89–1.95 Å
Co ×2; neighbours 6 O at 1.90–1.94 Å
Co ×2; neighbours 6 O at 1.88–1.96 Å
Co ×2; neighbours 6 O at 1.88–1.94 Å
O ×2; neighbours 1 Co at 1.88 Å, 1 Fe at 1.89 Å, 4 Nd at 2.75 Å
O ×2; neighbours 2 Co at 1.88–1.90 Å, 4 Nd at 2.70 Å
O ×2; neighbours 2 Co at 1.94 Å, 2 Nd at 2.61 Å, 2 Ba at 2.82 Å
O ×2; neighbours 2 Co at 1.94 Å, 2 Nd at 2.53 Å, 2 Ba at 2.85 Å
O ×4; neighbours 2 Co at 1.91–1.96 Å, 2 Nd at 2.57 Å, 2 Ba at 2.84 Å
O ×2; neighbours 2 Fe at 1.94 Å, 2 Nd at 2.63 Å, 2 Ba at 2.84 Å
O ×2; neighbours 2 Co at 1.94 Å, 2 Nd at 2.55 Å, 2 Ba at 2.86 Å
O ×4; neighbours 1 Co at 1.92 Å, 1 Fe at 1.95 Å, 2 Nd at 2.60 Å, 2 Ba at 2.84 Å
O ×2; neighbours 1 Fe at 1.92 Å, 1 Co at 1.93 Å, 4 Ba at 2.73 Å
O ×2; neighbours 2 Co at 1.88–1.92 Å, 4 Ba at 2.73 Å
Volume 226.5 Å³ per formula unit, formation energy -2.282 eV/atom

BaCoPbFeO5
Space group Pnma (No. 62), 36 atoms in the conventional cell
Cell: a = 5.722 Å, b = 3.999 Å, c = 20.832 Å
Ba ×4; neighbours 12 O at 2.81–3.00 Å
Fe ×4; neighbours 5 O at 1.87–2.02 Å
Co ×4; neighbours 6 O at 1.85–2.15 Å
Pb ×4; neighbours 7 O at 2.21–3.04 Å
O ×4; neighbours 2 Co at 2.01 Å, 1 Pb at 2.21 Å, 3 Ba at 2.83–2.90 Å
O ×4; neighbours 2 Co at 1.85–2.01 Å, 4 Ba at 2.81 Å
O ×4; neighbours 1 Fe at 1.87 Å, 1 Co at 2.15 Å, 2 Pb at 2.57 Å, 2 Ba at 2.92 Å
O ×4; neighbours 1 Fe at 1.90 Å, 1 Co at 2.12 Å, 2 Pb at 2.53 Å, 2 Ba at 2.96 Å
O ×4; neighbours 3 Fe at 1.98–2.02 Å, 2 Pb at 2.83–3.04 Å, 1 Ba at 3.00 Å
Volume 119.2 Å³ per formula unit, formation energy -1.779 eV/atom

BaSr7CoFe7O24
Space group R3m (No. 160), 120 atoms in the conventional cell
Cell: a = 10.833 Å, c = 13.261 Å
Ba ×3; neighbours 12 O at 2.74 Å
Sr ×9; neighbours 12 O at 2.70–2.73 Å
Sr ×9; neighbours 12 O at 2.66–2.71 Å
Sr ×3; neighbours 12 O at 2.69 Å
Fe ×9; neighbours 6 O at 1.90–1.92 Å
Fe ×9; neighbours 6 O at 1.88–1.93 Å
Fe ×3; neighbours 6 O at 1.91–1.92 Å
Co ×3; neighbours 6 O at 1.93–1.95 Å
O ×9; neighbours 2 Fe at 1.92 Å, 3 Sr at 2.67–2.71 Å, 1 Ba at 2.75 Å
O ×18; neighbours 2 Fe at 1.92 Å, 3 Sr at 2.67–2.71 Å, 1 Ba at 2.75 Å
O ×9; neighbours 1 Fe at 1.90 Å, 1 Co at 1.95 Å, 3 Sr at 2.66–2.70 Å, 1 Ba at 2.74 Å
O ×9; neighbours 2 Fe at 1.91 Å, 4 Sr at 2.70–2.73 Å
O ×18; neighbours 2 Fe at 1.90 Å, 4 Sr at 2.70–2.72 Å
O ×9; neighbours 1 Fe at 1.88 Å, 1 Co at 1.93 Å, 4 Sr at 2.69–2.71 Å
Volume 449.3 Å³ per formula unit, formation energy -2.200 eV/atom

BaSr7Co2Fe6O24
Space group P1 (No. 1), 40 atoms in the conventional cell
Cell: a = 7.652 Å, b = 7.671 Å, c = 7.706 Å, α = 89.96 °, β = 89.99 °, γ = 90.00 °
Ba ×1; neighbours 12 O at 2.74–2.77 Å
Sr ×1; neighbours 12 O at 2.69–2.75 Å
Sr ×1; neighbours 12 O at 2.67–2.74 Å
Sr ×1; neighbours 12 O at 2.69–2.75 Å
Sr ×1; neighbours 12 O at 2.66–2.73 Å
Sr ×1; neighbours 12 O at 2.68–2.73 Å
Sr ×1; neighbours 12 O at 2.69–2.75 Å
Sr ×1; neighbours 12 O at 2.65–2.74 Å
Fe ×1; neighbours 6 O at 1.88–1.98 Å
Fe ×1; neighbours 6 O at 1.85–1.96 Å
Fe ×1; neighbours 6 O at 1.87–2.06 Å
Fe ×1; neighbours 6 O at 1.89–1.92 Å
Fe ×1; neighbours 6 O at 1.84–1.94 Å
Fe ×1; neighbours 6 O at 1.83–1.96 Å
Co ×1; neighbours 6 O at 1.79–2.06 Å
Co ×1; neighbours 6 O at 1.78–2.02 Å
O ×1; neighbours 2 Fe at 1.92 Å, 3 Sr at 2.67–2.71 Å, 1 Ba at 2.76 Å
O ×1; neighbours 2 Fe at 1.92 Å, 3 Sr at 2.67–2.71 Å, 1 Ba at 2.75 Å
O ×1; neighbours 2 Fe at 1.88–1.96 Å, 3 Sr at 2.69–2.74 Å, 1 Ba at 2.77 Å
O ×1; neighbours 2 Co at 1.79–2.06 Å, 3 Sr at 2.69–2.73 Å, 1 Ba at 2.76 Å
O ×1; neighbours 2 Fe at 1.90 Å, 4 Sr at 2.70–2.72 Å
O ×1; neighbours 2 Fe at 1.90 Å, 4 Sr at 2.69–2.72 Å
O ×1; neighbours 2 Fe at 1.87–1.94 Å, 4 Sr at 2.72–2.75 Å
O ×1; neighbours 2 Co at 1.78–2.03 Å, 4 Sr at 2.72–2.74 Å
O ×1; neighbours 2 Fe at 1.88–1.96 Å, 4 Sr at 2.71–2.74 Å
O ×1; neighbours 1 Fe at 1.85 Å, 1 Co at 1.99 Å, 4 Sr at 2.71 Å
O ×1; neighbours 2 Fe at 1.89–1.98 Å, 3 Sr at 2.68–2.73 Å, 1 Ba at 2.76 Å
O ×1; neighbours 1 Fe at 1.86 Å, 1 Co at 2.01 Å, 3 Sr at 2.67–2.73 Å, 1 Ba at 2.76 Å
O ×1; neighbours 2 Fe at 1.89–1.94 Å, 4 Sr at 2.69–2.71 Å
O ×1; neighbours 1 Fe at 1.84 Å, 1 Co at 1.99 Å, 4 Sr at 2.69 Å
O ×1; neighbours 2 Fe at 1.91–1.96 Å, 3 Sr at 2.66–2.70 Å, 1 Ba at 2.75 Å
O ×1; neighbours 1 Fe at 1.86 Å, 1 Co at 2.02 Å, 3 Sr at 2.65–2.70 Å, 1 Ba at 2.75 Å
O ×1; neighbours 2 Fe at 1.89–1.96 Å, 3 Sr at 2.68–2.72 Å, 1 Ba at 2.76 Å
O ×1; neighbours 2 Fe at 1.88–1.94 Å, 4 Sr at 2.70–2.73 Å
O ×1; neighbours 1 Co at 1.80 Å, 1 Fe at 2.06 Å, 3 Sr at 2.70–2.75 Å, 1 Ba at 2.77 Å
O ×1; neighbours 1 Co at 1.79 Å, 1 Fe at 2.02 Å, 4 Sr at 2.73–2.75 Å
O ×1; neighbours 2 Fe at 1.92–1.94 Å, 3 Sr at 2.66–2.69 Å, 1 Ba at 2.74 Å
O ×1; neighbours 2 Fe at 1.90–1.92 Å, 4 Sr at 2.68–2.70 Å
O ×1; neighbours 1 Fe at 1.84 Å, 1 Co at 2.02 Å, 3 Sr at 2.67–2.72 Å, 1 Ba at 2.76 Å
O ×1; neighbours 1 Fe at 1.83 Å, 1 Co at 1.99 Å, 4 Sr at 2.70–2.73 Å
Volume 452.4 Å³ per formula unit, formation energy -2.160 eV/atom

Ba2Co4Gd2O11
Space group Pmmm (No. 47), 19 atoms in the conventional cell
Cell: a = 3.822 Å, b = 7.496 Å, c = 7.862 Å
Ba ×2; neighbours 12 O at 2.72–3.05 Å
Gd ×2; neighbours 10 O at 2.46–2.64 Å
Co ×2; neighbours 6 O at 1.87–2.12 Å
Co ×2; neighbours 5 O at 1.86–1.96 Å
O ×1; neighbours 2 Co at 1.93 Å, 4 Ba at 2.72 Å
O ×1; neighbours 2 Co at 1.88 Å, 4 Ba at 2.76 Å
O ×1; neighbours 2 Co at 1.87 Å, 4 Gd at 2.64 Å
O ×2; neighbours 2 Co at 1.96 Å, 2 Gd at 2.53 Å, 2 Ba at 3.05 Å
O ×2; neighbours 2 Co at 1.92 Å, 2 Gd at 2.50 Å, 2 Ba at 2.84 Å
O ×4; neighbours 2 Co at 1.86–2.12 Å, 2 Gd at 2.46 Å, 2 Ba at 2.94 Å
Volume 225.2 Å³ per formula unit, formation energy -2.301 eV/atom

BaCo2Ge2
Space group I4/mmm (No. 139), 10 atoms in the conventional cell
Cell: a = 4.042 Å, c = 11.879 Å
Ba ×2; neighbours 10 Ge at 3.37–4.15 Å, 8 Co at 3.59 Å, 4 Ba at 4.04 Å
Co ×4; neighbours 4 Ge at 2.34 Å, 4 Co at 2.86 Å, 4 Ba at 3.59 Å
Ge ×4; neighbours 4 Co at 2.34 Å, 5 Ba at 3.37–4.15 Å
Volume 97.0 Å³ per formula unit, formation energy -0.424 eV/atom

BaCo2H2P2O9
Space group C2 (No. 5), 32 atoms in the conventional cell
Cell: a = 9.197 Å, b = 4.866 Å, c = 8.255 Å, β = 92.04 °
Ba ×2; neighbours 10 O at 2.74–3.22 Å
Co ×4; neighbours 6 O at 2.02–2.33 Å
P ×4; neighbours 4 O at 1.53–1.56 Å
H ×4; neighbours 1 O at 0.97 Å
O ×2; neighbours 2 H at 0.97 Å, 2 Co at 2.33 Å
O ×4; neighbours 1 P at 1.56 Å, 2 Co at 2.02–2.16 Å
O ×4; neighbours 1 P at 1.54 Å, 1 Co at 2.02 Å, 2 Ba at 2.75–3.22 Å
O ×4; neighbours 1 P at 1.53 Å, 1 Co at 2.19 Å, 2 Ba at 2.74–3.10 Å
O ×4; neighbours 1 P at 1.53 Å, 1 Co at 2.04 Å, 1 Ba at 2.79 Å
Volume 184.6 Å³ per formula unit, formation energy -2.229 eV/atom

BaMgCo2HoO6
Space group Cm (No. 8), 22 atoms in the conventional cell
Cell: a = 20.107 Å, b = 4.136 Å, c = 3.312 Å, β = 90.07 °
Ba ×2; neighbours 9 O at 2.67–3.31 Å
Ho ×2; neighbours 6 O at 2.23–2.37 Å
Mg ×2; neighbours 5 O at 2.08–2.20 Å
Co ×2; neighbours 5 O at 1.95–2.11 Å
Co ×2; neighbours 5 O at 1.81–2.10 Å
O ×2; neighbours 2 Co at 2.00–2.04 Å, 2 Ho at 2.23 Å
O ×2; neighbours 2 Mg at 2.08–2.12 Å, 4 Ba at 2.83–2.88 Å
O ×2; neighbours 2 Co at 1.95 Å, 2 Mg at 2.10 Å, 1 Ba at 2.73 Å
O ×2; neighbours 2 Co at 2.11 Å, 1 Mg at 2.20 Å, 2 Ho at 2.28–2.37 Å
O ×2; neighbours 2 Co at 1.81–1.86 Å, 2 Ba at 2.67 Å
O ×2; neighbours 2 Co at 2.10 Å, 2 Ho at 2.27 Å, 2 Ba at 3.13–3.31 Å
Volume 137.7 Å³ per formula unit, formation energy -2.354 eV/atom